## Crystal structure (calculated, from a machine-learned potential, ±1.2 kcal/mol per atom)

### Ag3Si3Sn2P6
Space group I-43m (No. 217), 56 atoms in the conventional cell
Cell: a = 10.314 Å
Si ×12 at 0.0000 0.7500 0.5000
Ag ×12 at 0.5000 0.5000 0.3032
Sn ×8 at 0.2960 0.7040 0.7040
P ×24 at 0.8716 0.6260 0.6260
Volume 274.3 Å³ per formula unit, formation energy -53 kcal/mol